Crystal structures (computed, ±1.2 kcal/mol per atom)

LiTm2Co
Space group Fm-3m (No. 225), 16 atoms in the conventional cell
Cell: a = 6.779 Å
Li ×4 at 0.5000 0.5000 0.5000
Tm ×8 at 0.2500 0.7500 0.7500
Co ×4 at 0.0000 0.0000 0.0000
Volume 77.9 Å³ per formula unit, formation energy −9 kcal/mol
Same arrangement of atoms: LiLu2Ir, Yb2TlGa, Pm2HgGa, Ba2AuAs

Na8Ga3NbSi5SO24
Space group P1 (No. 1), 126 atoms in the conventional cell
Cell: a = 8.885 Å, b = 8.898 Å, c = 21.456 Å, α = 89.16 °, β = 89.38 °, γ = 60.06 °
Na: neighbours 6 to 8 O at 2.23–3.04 Å
Nb: neighbours 6 O at 1.85–2.23 Å
Ga: neighbours 4 to 6 O at 1.81–2.28 Å
Si: neighbours 4 O at 1.59–1.68 Å
S: neighbours 4 O at 1.45–1.51 Å
O: neighbours 0 to 1 Si at 1.59–1.68 Å, 0 to 1 Ga at 1.81–2.28 Å, 1 to 3 Na at 2.23–3.04 Å, 0 to 1 S at 1.45–1.51 Å, 0 to 1 Nb at 1.85–2.23 Å
Volume 489.9 Å³ per formula unit, formation energy −2475 kcal/mol